Crystal structures (computed, ±0.05 eV per atom)

### Na4Cr2C4SO16
Space group Fddd (No. 70), 216 atoms in the conventional cell, origin choice 2
Cell: a = 13.456 Å, b = 13.541 Å, c = 13.926 Å
Na ×16 at 0.6250 0.9157 0.1250; neighbours 6 O at 2.31–2.46 Å
Na ×16 at 0.4153 0.1250 0.1250; neighbours 6 O at 2.30–2.49 Å
Cr ×16 at 0.7500 0.7500 0.0000; neighbours 6 O at 1.97 Å
C ×32 at 0.4645 0.9635 0.2896; neighbours 3 O at 1.27–1.29 Å
S ×8 at 0.8750 0.8750 0.3750; neighbours 4 O at 1.48 Å
O ×32 at 0.4802 0.8932 0.2301; neighbours 1 C at 1.28 Å, 1 Cr at 1.98 Å, 1 Na at 2.46 Å
O ×32 at 0.8109 0.9388 0.3152; neighbours 1 S at 1.48 Å, 2 Na at 2.30 Å
O ×32 at 0.5212 0.9751 0.3621; neighbours 1 C at 1.27 Å, 1 Cr at 1.97 Å, 1 Na at 2.37 Å
O ×32 at 0.6431 0.7751 0.2261; neighbours 1 C at 1.29 Å, 1 Cr at 1.98 Å, 2 Na at 2.38–2.49 Å
Volume 317.2 Å³ per formula unit, formation energy -50.66 eV per formula unit

---

### NaH5CO4
Space group P2_1 (No. 4), 22 atoms in the conventional cell
Cell: a = 7.625 Å, b = 3.600 Å, c = 8.049 Å, β = 111.39 °
Na ×2 at 0.3117 0.3145 0.3451; neighbours 6 O at 2.34–2.41 Å
H ×2 at 0.1713 0.8951 0.5328; neighbours 1 O at 0.98 Å
H ×2 at 0.0002 0.7870 0.3636; neighbours 1 O at 0.97 Å
H ×2 at 0.1859 0.2334 0.9375; neighbours 1 O at 0.98 Å
H ×2 at 0.0528 0.4925 0.9942; neighbours 1 O at 0.97 Å
H ×2 at 0.4650 0.4688 0.8939; neighbours 1 C at 1.10 Å
C ×2 at 0.3999 0.3109 0.7691; neighbours 1 H at 1.10 Å, 2 O at 1.25 Å
O ×2 at 0.4808 0.3175 0.6594; neighbours 1 C at 1.25 Å, 3 Na at 2.38–2.41 Å
O ×2 at 0.2504 0.1367 0.7517; neighbours 1 C at 1.26 Å
O ×2 at 0.1456 0.2944 0.0367; neighbours 2 H at 0.97 Å, 1 Na at 2.34 Å
O ×2 at 0.1359 0.8147 0.4091; neighbours 2 H at 0.97 Å, 2 Na at 2.41 Å
Volume 102.9 Å³ per formula unit, formation energy -13.84 eV per formula unit

---

### MoTe2
Space group P2_1/m (No. 11), 12 atoms in the conventional cell
Cell: a = 6.323 Å, b = 3.437 Å, c = 13.936 Å, β = 94.50 °
Te ×2 at 0.4100 0.2500 0.8947; neighbours 3 Mo at 2.79–2.81 Å
Te ×2 at 0.8992 0.7500 0.8521; neighbours 3 Mo at 2.69 Å
Te ×2 at 0.4460 0.7500 0.6475; neighbours 3 Mo at 2.69 Å
Te ×2 at 0.9473 0.2500 0.6055; neighbours 3 Mo at 2.79–2.82 Å
Mo ×2 at 0.8162 0.2500 0.9931; neighbours 6 Te at 2.69–2.81 Å, 4 Mo at 2.89–3.44 Å
Mo ×2 at 0.6814 0.7500 0.4938; neighbours 6 Te at 2.69–2.82 Å, 4 Mo at 2.88–3.44 Å
Volume 75.5 Å³ per formula unit, formation energy -0.96 eV per formula unit

---

### Al2O3
Space group P1 (No. 1), 100 atoms in the conventional cell
Cell: a = 9.730 Å, b = 10.136 Å, c = 10.713 Å, α = 86.60 °, β = 89.43 °, γ = 89.23 °
Al: neighbours 4 to 6 O at 1.70–2.22 Å
O: neighbours 2 to 4 Al at 1.70–2.22 Å
Volume 52.7 Å³ per formula unit, formation energy -16.32 eV per formula unit

---

### CsSmW2O8
Space group C2/c (No. 15), 48 atoms in the conventional cell
Cell: a = 10.731 Å, b = 10.664 Å, c = 7.611 Å, β = 130.17 °
Cs ×4 at 0.0000 0.1958 0.2500; neighbours 14 O at 2.94–3.90 Å
Sm ×4 at 0.0000 0.7716 0.2500; neighbours 8 O at 2.34–2.71 Å
W ×8 at 0.8083 0.5035 0.2717; neighbours 6 O at 1.77–2.30 Å
O ×8 at 0.8157 0.4331 0.0675; neighbours 2 W at 1.77–2.30 Å, 2 Cs at 2.94 Å
O ×8 at 0.2697 0.6577 0.3649; neighbours 1 W at 1.83 Å, 2 Sm at 2.43–2.71 Å, 2 Cs at 3.13–3.90 Å
O ×8 at 0.0241 0.6060 0.4718; neighbours 2 W at 1.97–2.08 Å, 1 Sm at 2.34 Å, 1 Cs at 3.12 Å
O ×8 at 0.6334 0.4247 0.1994; neighbours 1 W at 1.79 Å, 1 Sm at 2.36 Å, 2 Cs at 3.01–3.36 Å
Volume 166.4 Å³ per formula unit, formation energy -32.52 eV per formula unit

---

### CuMn3O8
Space group C2/m (No. 12), 24 atoms in the conventional cell
Cell: a = 9.408 Å, b = 5.692 Å, c = 5.485 Å, β = 121.90 °
Mn ×2 at 0.5000 0.0000 0.0000; neighbours 6 O at 1.90 Å
Mn ×4 at 0.7500 0.2500 0.5000; neighbours 6 O at 1.88–1.91 Å
Cu ×2 at 0.5000 0.5000 0.0000; neighbours 6 O at 1.90–2.01 Å
O ×4 at 0.2624 0.0000 0.7428; neighbours 3 Mn at 1.91 Å
O ×4 at 0.7500 0.0000 0.7236; neighbours 2 Mn at 1.88 Å, 1 Cu at 2.01 Å
O ×8 at 0.5134 0.7494 0.2406; neighbours 1 Cu at 1.90 Å, 2 Mn at 1.90 Å
Volume 124.7 Å³ per formula unit, formation energy -15.97 eV per formula unit

---

### Hf9Re4Ni
Space group P6_3/mmc (No. 194), 28 atoms in the conventional cell
Cell: a = 8.554 Å, c = 8.429 Å
Hf ×12 at 0.1980 0.8020 0.4429; neighbours 1 Ni at 2.58 Å, 4 Re at 2.90–3.02 Å, 9 Hf at 3.09–3.47 Å
Hf ×6 at 0.5420 0.4580 0.2500; neighbours 2 Re at 2.87 Å, 1 Ni at 3.09 Å, 10 Hf at 3.17–3.23 Å
Re ×6 at 0.8900 0.1100 0.2500; neighbours 4 Re at 2.66–2.82 Å, 8 Hf at 2.87–3.02 Å
Re ×2 at 0.0000 0.0000 0.5000; neighbours 6 Re at 2.66 Å, 6 Hf at 2.97 Å
Ni ×2 at 0.3333 0.6667 0.2500; neighbours 9 Hf at 2.58–3.09 Å
Volume 267.0 Å³ per formula unit, formation energy -4.92 eV per formula unit

---

### Ba2InIrO6
Space group P-1 (No. 2), 30 atoms in the conventional cell
Cell: a = 5.830 Å, b = 5.832 Å, c = 14.445 Å, α = 89.79 °, β = 89.48 °, γ = 60.02 °
Ba ×2 at 0.6547 0.6748 0.6046; neighbours 12 O at 2.69–3.44 Å
Ba ×2 at 0.3281 0.3350 0.0913; neighbours 12 O at 2.76–3.16 Å
Ba ×2 at 0.0057 0.9988 0.7559; neighbours 12 O at 2.75–3.52 Å
In ×2 at 0.3254 0.3360 0.6467; neighbours 6 O at 2.08–2.24 Å
In ×1 at 0.0000 0.0000 0.0000; neighbours 6 O at 2.12 Å
Ir ×1 at 0.0000 0.0000 0.5000; neighbours 6 O at 1.93–1.98 Å
Ir ×2 at 0.3429 0.3302 0.8412; neighbours 6 O at 1.95–2.00 Å
O ×2 at 0.6756 0.1631 0.9081; neighbours 1 Ir at 1.95 Å, 1 In at 2.12 Å, 4 Ba at 2.75–3.16 Å
O ×2 at 0.6339 0.1732 0.5507; neighbours 1 Ir at 1.98 Å, 1 In at 2.08 Å, 4 Ba at 2.69–3.52 Å
O ×2 at 0.0292 0.4881 0.7634; neighbours 1 Ir at 1.95 Å, 1 In at 2.24 Å, 4 Ba at 2.76–2.99 Å
O ×2 at 0.4907 0.4844 0.7513; neighbours 1 Ir at 2.00 Å, 1 In at 2.20 Å, 4 Ba at 2.77–2.93 Å
O ×2 at 0.9092 0.8073 0.4087; neighbours 1 Ir at 1.98 Å, 1 In at 2.09 Å, 4 Ba at 2.69–3.44 Å
O ×2 at 0.8940 0.2820 0.4105; neighbours 1 Ir at 1.93 Å, 1 In at 2.11 Å, 4 Ba at 2.77–3.44 Å
O ×2 at 0.1900 0.1670 0.9212; neighbours 1 Ir at 1.96 Å, 1 In at 2.13 Å, 4 Ba at 2.88–2.99 Å
O ×2 at 0.1940 0.6486 0.9192; neighbours 1 Ir at 1.96 Å, 1 In at 2.13 Å, 4 Ba at 2.84–3.00 Å
O ×2 at 0.4882 0.0255 0.7530; neighbours 1 Ir at 2.00 Å, 1 In at 2.20 Å, 4 Ba at 2.78–2.94 Å
Volume 141.8 Å³ per formula unit, formation energy -20.75 eV per formula unit


RCr2Si2C, R = Sm, Dy, Ho and Er, space group P4/mmm (No. 123) (±5 kJ/mol per atom)

SmCr2Si2C: a 3.973 Å; c 5.277 Å; volume per formula unit 83.3 Å³; formation energy -279 kJ/mol. DyCr2Si2C: a 3.956 Å; c 5.214 Å; volume per formula unit 81.6 Å³; formation energy -275 kJ/mol. HoCr2Si2C: a 3.952 Å; c 5.204 Å; volume per formula unit 81.3 Å³; formation energy -272 kJ/mol. ErCr2Si2C: a 3.948 Å; c 5.189 Å; volume per formula unit 80.9 Å³; formation energy -268 kJ/mol.


Polymorphs of Mg14CrCO16 (±5 kcal/mol)

A) Pm, 301.9 Å³ per formula unit, energy above the lowest 0.0 kcal/mol; a = 4.139 Å, b = 8.733 Å, c = 8.354 Å, β = 90.5 °
   Mg: 6 O at 1.94–2.37 Å
   Cr: 6 O at 2.02–2.33 Å
   C: 2 O at 1.31–1.43 Å
   O: 4 to 6 Mg at 1.94–2.37 Å, 0 to 2 Cr at 2.02–2.33 Å, 0 to 1 C at 1.31–1.43 Å

B) Pmm2, 298.6 Å³ per formula unit, energy above the lowest 5.9 kcal/mol; a = 8.411 Å, b = 8.629 Å, c = 4.115 Å
   Mg: 6 O at 1.96–2.24 Å
   Cr: 6 O at 1.90–2.06 Å
   C: 1 O at 1.32 Å
   O: 4 to 6 Mg at 1.96–2.24 Å, 0 to 2 Cr at 1.90–2.06 Å, 0 to 1 C at 1.32 Å